# Ternary nitrides from Sr3N2 and nitrides of group 13 (calculated, ±0.2 eV)

element,reaction,reaction energy per formula unit formed (eV),change in volume (%)
B,BN + Sr3N2 ⟶ Sr3BN3,-0.65,-6.6
Al,AlN + Sr3N2 ⟶ Sr3AlN3,-0.20,-1.7
Ga,GaN + Sr3N2 ⟶ Sr3GaN3,-0.87,-3.0